Zr–N compounds (computed, ±1.2 kcal/mol per atom of the compound)

compound: Zr3N, Zr2N, ZrN, Zr3N4
N per Zr: 0.33, 0.50, 1.00, 1.33
formation energy per Zr (kcal/mol): −30, −46, −87, −91
formation energy per N (kcal/mol): −91, −92, −87, −68

4 Zr3N + N2 → 6 Zr2N: −192 ± 30 kcal/mol, or −96 per N
2 Zr2N + N2 → 4 ZrN: −164 ± 15 kcal/mol, or −82 per N
6 ZrN + N2 → 2 Zr3N4: −21 ± 30 kcal/mol, or −11 per N

Zr–Br compounds (±0.7 kcal/mol per atom of the compound)

| compound | Br per Zr | formation energy per Zr (kcal/mol) | formation energy per Br (kcal/mol) |
| --- | --- | --- | --- |
| ZrBr | 1.00 | -54 | -54 |
| ZrBr2 | 2.00 | -99 | -49 |
| ZrBr3 | 3.00 | -144 | -48 |
| ZrBr4 | 4.00 | -167 | -42 |

2 ZrBr + Br2 → 2 ZrBr2: -89 ± 3 kcal/mol, or -45 per Br
2 ZrBr2 + Br2 → 2 ZrBr3: -92 ± 4 kcal/mol, or -46 per Br

Zr–I compounds (±3 kJ/mol per atom of the compound)

| compound | I per Zr | formation energy per Zr (kJ/mol) | formation energy per I (kJ/mol) |
| --- | --- | --- | --- |
| ZrI2 | 2.00 | -301 | -150 |
| ZrI3 | 3.00 | -423 | -141 |
| ZrI4 | 4.00 | -498 | -125 |

2 ZrI2 + I2 -> 2 ZrI3: -244 ± 15 kJ/mol, or -122 per I
2 ZrI3 + I2 → 2 ZrI4: -151 ± 19 kJ/mol, or -75 per I

Zr–H compounds (±5 kJ/mol per atom of the compound)

compound  H per Zr  formation energy per Zr (kJ/mol)  formation energy per H (kJ/mol)
ZrH       1.00      -90                               -90
ZrH2      2.00      -176                              -88

2 ZrH + H2 -> 2 ZrH2: -171 ± 30 kJ/mol, or -86 per H